Relaxed crystal structures (computed, ±0.05 eV/atom)

### LiSr2Ge3
Space group Fddd (No. 70), 96 atoms in the conventional cell, origin choice 2
Cell: a = 8.647 Å, b = 15.016 Å, c = 18.094 Å
Sr ×16 at 0.8750 0.8750 0.4966; neighbours 10 Ge at 3.29–3.45 Å, 2 Li at 3.41 Å, 8 Sr at 4.32–4.60 Å
Sr ×16 at 0.3750 0.8750 0.4990; neighbours 8 Ge at 3.33–3.40 Å, 4 Li at 3.36–3.38 Å, 8 Sr at 4.32–4.60 Å
Li ×16 at 0.8750 0.7080 0.8750; neighbours 3 Ge at 2.49 Å, 6 Sr at 3.36–3.41 Å
Ge ×32 at 0.1239 0.7916 0.3776; neighbours 2 Ge at 2.49–2.51 Å, 1 Li at 2.51 Å, 6 Sr at 3.29–3.45 Å
Ge ×16 at 0.3750 0.5419 0.3750; neighbours 2 Ge at 2.49 Å, 1 Li at 2.49 Å, 6 Sr at 3.34–3.41 Å
Volume 146.8 Å³ per formula unit, formation energy -0.602 eV/atom

---

### LiSr2Ge3
Space group Fmmm (No. 69), 48 atoms in the conventional cell
Cell: a = 8.672 Å, b = 9.060 Å, c = 14.946 Å
Sr ×8 at 0.0000 0.7412 0.0000; neighbours 10 Ge at 3.31–3.42 Å, 2 Li at 3.42 Å, 8 Sr at 4.32–4.69 Å
Sr ×8 at 0.2500 0.7500 0.7500; neighbours 8 Ge at 3.37 Å, 4 Li at 3.38 Å, 8 Sr at 4.32–4.53 Å
Li ×8 at 0.5000 0.0000 0.6663; neighbours 3 Ge at 2.49 Å, 6 Sr at 3.38–3.42 Å
Ge ×16 at 0.7515 0.0000 0.9171; neighbours 2 Ge at 2.48–2.51 Å, 1 Li at 2.49 Å, 6 Sr at 3.33–3.42 Å
Ge ×8 at 0.5000 0.0000 0.8338; neighbours 1 Li at 2.50 Å, 2 Ge at 2.51 Å, 6 Sr at 3.31–3.38 Å
Volume 146.8 Å³ per formula unit, formation energy -0.603 eV/atom